Relaxed crystal structures (calculated, ±5 kJ/mol per atom)

### Ce3Cu3Sb4
Space group I-43d (No. 220), 40 atoms in the conventional cell
Cell: a = 9.711 Å
Ce ×12; neighbours 4 Cu at 2.97 Å, 8 Sb at 3.32–3.40 Å, 8 Ce at 4.54 Å
Cu ×12; neighbours 4 Sb at 2.70 Å, 4 Ce at 2.97 Å
Sb ×16; neighbours 3 Cu at 2.70 Å, 6 Ce at 3.32–3.40 Å
Volume 228.9 Å³ per formula unit, formation energy -921 kJ/mol

### Ce2CuSi3
Space group P-6m2 (No. 187), 6 atoms in the conventional cell
Cell: a = 4.095 Å, c = 8.244 Å
Ce ×2; neighbours 9 Si at 3.13 Å, 3 Cu at 3.13 Å, 8 Ce at 4.09–4.14 Å
Cu ×1; neighbours 3 Si at 2.36 Å, 6 Ce at 3.13 Å
Si ×1; neighbours 3 Si at 2.36 Å, 6 Ce at 3.14 Å
Si ×1; neighbours 3 Cu at 2.36 Å, 6 Ce at 3.13 Å
Si ×1; neighbours 3 Si at 2.36 Å, 6 Ce at 3.14 Å
Volume 119.7 Å³ per formula unit, formation energy -423 kJ/mol